# Crystal structures (calculated, machine-learned potential, ±0.05 eV per atom)

CuPr2InSe5
Space group Pnma (No. 62), 36 atoms in the conventional cell
Cell: a = 11.928 Å, b = 4.043 Å, c = 17.246 Å
Pr ×4; neighbours 8 Se at 3.00–3.27 Å
Pr ×4; neighbours 8 Se at 2.97–3.26 Å
In ×4; neighbours 6 Se at 2.66–2.86 Å
Cu ×4; neighbours 4 Se at 2.39–2.57 Å
Se ×4; neighbours 3 Cu at 2.42–2.57 Å, 1 In at 2.68 Å, 2 Pr at 3.03 Å
Se ×4; neighbours 1 Cu at 2.39 Å, 4 Pr at 2.97–3.00 Å
Se ×4; neighbours 2 In at 2.69 Å, 3 Pr at 3.21–3.27 Å
Se ×4; neighbours 2 In at 2.86 Å, 3 Pr at 3.05–3.10 Å
Se ×4; neighbours 1 In at 2.66 Å, 4 Pr at 3.00–3.02 Å
Volume 207.9 Å³ per formula unit, formation energy -13.47 eV per formula unit

---

Sr11Ru10O33
Space group P1 (No. 1), 54 atoms in the conventional cell
Cell: a = 8.752 Å, b = 8.793 Å, c = 9.569 Å, α = 90.51 °, β = 100.40 °, γ = 113.89 °
Sr ×1; neighbours 12 O at 2.58–3.23 Å
Sr ×1; neighbours 12 O at 2.56–3.10 Å
Sr ×1; neighbours 12 O at 2.56–3.24 Å
Sr ×1; neighbours 12 O at 2.53–3.10 Å
Sr ×1; neighbours 12 O at 2.56–3.10 Å
Sr ×1; neighbours 12 O at 2.51–2.99 Å
Sr ×1; neighbours 12 O at 2.57–3.06 Å
Sr ×1; neighbours 12 O at 2.54–3.11 Å
Sr ×1; neighbours 12 O at 2.54–3.25 Å
Sr ×1; neighbours 12 O at 2.52–3.12 Å
Sr ×1; neighbours 12 O at 2.52–3.13 Å
Ru ×1; neighbours 6 O at 1.84–2.01 Å
Ru ×1; neighbours 6 O at 1.84–2.02 Å
Ru ×1; neighbours 6 O at 1.95–1.98 Å
Ru ×1; neighbours 6 O at 1.86–1.98 Å
Ru ×1; neighbours 6 O at 1.95–2.00 Å
Ru ×1; neighbours 6 O at 1.95–1.99 Å
Ru ×1; neighbours 6 O at 1.83–2.04 Å
Ru ×1; neighbours 6 O at 1.91–1.98 Å
Ru ×1; neighbours 6 O at 1.84–2.03 Å
Ru ×1; neighbours 6 O at 1.84–2.01 Å
O ×1; neighbours 1 Ru at 1.84 Å, 4 Sr at 2.52–2.79 Å
O ×1; neighbours 2 Ru at 1.94–2.01 Å, 4 Sr at 2.56–3.23 Å
O ×1; neighbours 1 Ru at 1.84 Å, 4 Sr at 2.60–2.66 Å
O ×1; neighbours 2 Ru at 1.97 Å, 4 Sr at 2.56–3.05 Å
O ×1; neighbours 2 Ru at 1.95–1.98 Å, 4 Sr at 2.61–2.99 Å
O ×1; neighbours 2 Ru at 1.97 Å, 4 Sr at 2.69–2.85 Å
O ×1; neighbours 2 Ru at 1.95 Å, 4 Sr at 2.56–3.13 Å
O ×1; neighbours 2 Ru at 1.97 Å, 4 Sr at 2.66–2.82 Å
O ×1; neighbours 1 Ru at 1.86 Å, 4 Sr at 2.58–2.71 Å
O ×1; neighbours 2 Ru at 1.94–2.02 Å, 4 Sr at 2.76–2.78 Å
O ×1; neighbours 2 Ru at 1.96–2.00 Å, 4 Sr at 2.60–3.03 Å
O ×1; neighbours 2 Ru at 1.95 Å, 4 Sr at 2.67–3.00 Å
O ×1; neighbours 2 Ru at 1.96–1.99 Å, 4 Sr at 2.53–3.24 Å
O ×1; neighbours 2 Ru at 1.96 Å, 4 Sr at 2.62–3.25 Å
O ×1; neighbours 2 Ru at 1.95–1.97 Å, 4 Sr at 2.78–2.82 Å
O ×1; neighbours 2 Ru at 1.97–1.99 Å, 4 Sr at 2.51–3.10 Å
O ×1; neighbours 2 Ru at 1.97 Å, 4 Sr at 2.59–3.10 Å
O ×1; neighbours 2 Ru at 1.96–1.98 Å, 4 Sr at 2.69–2.94 Å
O ×1; neighbours 2 Ru at 1.96–2.04 Å, 4 Sr at 2.69–2.84 Å
O ×1; neighbours 2 Ru at 1.98 Å, 4 Sr at 2.66–2.82 Å
O ×1; neighbours 2 Ru at 1.96 Å, 4 Sr at 2.78–2.90 Å
O ×1; neighbours 2 Ru at 1.91–1.98 Å, 4 Sr at 2.60–3.07 Å
O ×1; neighbours 2 Ru at 1.95 Å, 4 Sr at 2.55–3.12 Å
O ×1; neighbours 2 Ru at 1.94–2.03 Å, 4 Sr at 2.70–2.77 Å
O ×1; neighbours 2 Ru at 1.98–2.00 Å, 4 Sr at 2.57–3.02 Å
O ×1; neighbours 2 Ru at 1.94–2.01 Å, 4 Sr at 2.60–3.07 Å
O ×1; neighbours 2 Ru at 1.97 Å, 4 Sr at 2.73–2.85 Å
O ×1; neighbours 2 Ru at 1.96–1.99 Å, 4 Sr at 2.57–3.11 Å
O ×1; neighbours 1 Ru at 1.84 Å, 4 Sr at 2.52–2.74 Å
O ×1; neighbours 1 Ru at 1.84 Å, 4 Sr at 2.62–2.65 Å
O ×1; neighbours 1 Ru at 1.83 Å, 4 Sr at 2.62–2.68 Å
O ×1; neighbours 2 Ru at 1.99 Å, 4 Sr at 2.74–2.82 Å
O ×1; neighbours 2 Ru at 1.95–1.98 Å, 4 Sr at 2.66–3.06 Å
Volume 659.5 Å³ per formula unit, formation energy -106.45 eV per formula unit

---

MgFe6O8F4
Space group P2 (No. 3), 19 atoms in the conventional cell
Cell: a = 4.725 Å, b = 8.995 Å, c = 4.766 Å, β = 91.51 °
Mg ×1; neighbours 4 O at 1.88–2.07 Å, 2 F at 2.03 Å
Fe ×1; neighbours 4 O at 1.90–1.99 Å, 2 F at 2.30 Å
Fe ×1; neighbours 4 O at 1.92–2.13 Å, 2 F at 2.04 Å
Fe ×1; neighbours 4 O at 1.87–2.03 Å, 2 F at 2.11 Å
Fe ×1; neighbours 4 O at 1.93–2.06 Å, 2 F at 2.11 Å
Fe ×1; neighbours 4 O at 1.89–2.06 Å, 2 F at 2.09 Å
Fe ×1; neighbours 4 O at 1.96–2.02 Å, 2 F at 2.01 Å
O ×2; neighbours 3 Fe at 1.90–2.06 Å
O ×2; neighbours 3 Fe at 1.87–2.13 Å, 1 Mg at 2.07 Å
O ×2; neighbours 3 Fe at 1.89–1.99 Å
O ×2; neighbours 1 Mg at 1.88 Å, 3 Fe at 1.96–2.06 Å
F ×2; neighbours 1 Mg at 2.03 Å, 3 Fe at 2.09–2.30 Å
F ×2; neighbours 3 Fe at 2.01–2.11 Å
Volume 202.5 Å³ per formula unit, formation energy -36.64 eV per formula unit

---

FeH21C7NS3
Space group P2_1/c (No. 14), 132 atoms in the conventional cell
Cell: a = 9.494 Å, b = 9.224 Å, c = 17.433 Å, β = 120.94 °
Fe ×4; neighbours 4 S at 2.30–2.39 Å
H ×4; neighbours 1 C at 1.09 Å
H ×4; neighbours 1 C at 1.09 Å
H ×4; neighbours 1 C at 1.09 Å
H ×4; neighbours 1 C at 1.09 Å
H ×4; neighbours 1 C at 1.09 Å
H ×4; neighbours 1 C at 1.09 Å
H ×4; neighbours 1 C at 1.09 Å
H ×4; neighbours 1 C at 1.09 Å
H ×4; neighbours 1 C at 1.09 Å
H ×4; neighbours 1 C at 1.09 Å
H ×4; neighbours 1 C at 1.09 Å
H ×4; neighbours 1 C at 1.09 Å
H ×4; neighbours 1 C at 1.09 Å
H ×4; neighbours 1 C at 1.09 Å
H ×4; neighbours 1 C at 1.09 Å
H ×4; neighbours 1 C at 1.09 Å
H ×4; neighbours 1 C at 1.09 Å
H ×4; neighbours 1 C at 1.09 Å
H ×4; neighbours 1 C at 1.09 Å
H ×4; neighbours 1 C at 1.09 Å
H ×4; neighbours 1 C at 1.09 Å
C ×4; neighbours 3 H at 1.09 Å, 1 S at 1.82 Å
C ×4; neighbours 3 H at 1.09 Å, 1 S at 1.83 Å
C ×4; neighbours 3 H at 1.09 Å, 1 S at 1.82 Å
C ×4; neighbours 3 H at 1.09 Å, 1 N at 1.49 Å
C ×4; neighbours 3 H at 1.09 Å, 1 N at 1.49 Å
C ×4; neighbours 3 H at 1.09 Å, 1 N at 1.49 Å
C ×4; neighbours 3 H at 1.09 Å, 1 N at 1.49 Å
S ×4; neighbours 1 C at 1.82 Å, 1 Fe at 2.30 Å
S ×4; neighbours 1 C at 1.83 Å, 1 Fe at 2.30 Å
S ×4; neighbours 1 C at 1.82 Å, 2 Fe at 2.37–2.39 Å
N ×4; neighbours 4 C at 1.49 Å
Volume 327.3 Å³ per formula unit, formation energy -5.49 eV per formula unit

---

Cr2C10AsClO10
Space group P2_1/c (No. 14), 96 atoms in the conventional cell
Cell: a = 6.875 Å, b = 11.263 Å, c = 20.988 Å, β = 107.35 °
Cr ×4; neighbours 5 C at 1.91 Å, 1 As at 2.31 Å
Cr ×4; neighbours 5 C at 1.90–1.93 Å, 1 As at 2.32 Å
As ×4; neighbours 1 Cl at 2.23 Å, 2 Cr at 2.31 Å
C ×4; neighbours 1 O at 1.14 Å, 1 Cr at 1.92 Å
C ×4; neighbours 1 O at 1.14 Å, 1 Cr at 1.91 Å
C ×4; neighbours 1 O at 1.14 Å, 1 Cr at 1.93 Å
C ×4; neighbours 1 O at 1.14 Å, 1 Cr at 1.91 Å
C ×4; neighbours 1 O at 1.14 Å, 1 Cr at 1.91 Å
C ×4; neighbours 1 O at 1.14 Å, 1 Cr at 1.92 Å
C ×4; neighbours 1 O at 1.14 Å, 1 Cr at 1.92 Å
C ×4; neighbours 1 O at 1.15 Å, 1 Cr at 1.90 Å
C ×4; neighbours 1 O at 1.14 Å, 1 Cr at 1.91 Å
C ×4; neighbours 1 O at 1.14 Å, 1 Cr at 1.91 Å
Cl ×4; neighbours 1 As at 2.23 Å
O ×4; neighbours 1 C at 1.14 Å
O ×4; neighbours 1 C at 1.14 Å
O ×4; neighbours 1 C at 1.14 Å
O ×4; neighbours 1 C at 1.14 Å
O ×4; neighbours 1 C at 1.14 Å
O ×4; neighbours 1 C at 1.14 Å
O ×4; neighbours 1 C at 1.14 Å
O ×4; neighbours 1 C at 1.14 Å
O ×4; neighbours 1 C at 1.14 Å
O ×4; neighbours 1 C at 1.15 Å
Volume 387.8 Å³ per formula unit, formation energy -18.51 eV per formula unit

---

Pr2SiS5
Space group P2_1/c (No. 14), 32 atoms in the conventional cell
Cell: a = 7.463 Å, b = 12.421 Å, c = 7.734 Å, β = 101.53 °
Pr ×4; neighbours 9 S at 2.84–3.27 Å
Pr ×4; neighbours 8 S at 2.78–3.06 Å
Si ×4; neighbours 4 S at 2.10–2.15 Å
S ×4; neighbours 1 Si at 2.11 Å, 3 Pr at 2.90–3.11 Å
S ×4; neighbours 1 Si at 2.15 Å, 4 Pr at 2.95–3.18 Å
S ×4; neighbours 1 Si at 2.10 Å, 3 Pr at 3.05–3.27 Å
S ×4; neighbours 4 Pr at 2.78–2.92 Å
S ×4; neighbours 1 Si at 2.10 Å, 3 Pr at 2.86–2.92 Å
Volume 175.6 Å³ per formula unit, formation energy -14.82 eV per formula unit